## LiG (P6_3mc), G = F, Cl, Br and I (computed, ±0.03 eV/atom)

| compound | a (Å) | c (Å) | volume per formula unit (Å³) | G–Li distance (Å) | formation energy (eV/atom) |
| --- | --- | --- | --- | --- | --- |
| LiF | 3.066 | 4.784 | 19.5 | 1.85 | -3.191 |
| LiCl | 3.856 | 6.189 | 39.9 | 2.35 | -2.120 |
| LiBr | 4.113 | 6.627 | 48.5 | 2.51 | -1.783 |
| LiI | 4.492 | 7.242 | 63.3 | 2.74 | -1.410 |

---

## LiA (Fm-3m), A = F, Cl and I (±3 kJ/mol per atom)

compound,a (Å),volume per formula unit (Å³),A–Li distance (Å),formation energy from the elements (kJ/mol)
LiF,3.971,15.7,1.99,-620
LiCl,5.064,32.5,2.53,-410
LiI,5.922,51.9,2.96,-271

---

## Crystal structures (±0.05 eV/atom)

Li2CdBi
Space group Fmmm (No. 69), 16 atoms in the conventional cell
Cell: a = 6.777 Å, b = 6.842 Å, c = 6.923 Å
Li ×8 at 0.2500 0.2500 0.7500; neighbours 4 Bi at 2.97 Å, 4 Cd at 2.97 Å
Cd ×4 at 0.0000 0.5000 0.5000; neighbours 8 Li at 2.97 Å, 6 Bi at 3.39–3.46 Å
Bi ×4 at 0.0000 0.0000 0.5000; neighbours 8 Li at 2.97 Å, 6 Cd at 3.39–3.46 Å
Volume 80.3 Å³ per formula unit, formation energy -0.379 eV/atom

Li2CuSnO4
Space group Imma (No. 74), 32 atoms in the conventional cell
Cell: a = 5.807 Å, b = 5.977 Å, c = 9.064 Å
Li ×4 at 0.0000 0.5000 0.5000; neighbours 6 O at 2.11–2.48 Å
Li ×4 at 0.7500 0.7500 0.7500; neighbours 6 O at 2.12–2.20 Å
Cu ×4 at 0.2500 0.2500 0.7500; neighbours 6 O at 2.00–2.41 Å
Sn ×4 at 0.0000 0.0000 0.0000; neighbours 6 O at 2.06 Å
O ×8 at 0.2442 0.7500 0.9841; neighbours 2 Sn at 2.06 Å, 3 Li at 2.11 Å, 1 Cu at 2.41 Å
O ×8 at 0.5000 0.0233 0.7267; neighbours 2 Cu at 2.00 Å, 1 Sn at 2.06 Å, 3 Li at 2.20–2.48 Å
Volume 78.6 Å³ per formula unit, formation energy -1.792 eV/atom